Crystal structure (calculated, machine-learned potential, ±3 kJ/mol per atom)

LiNi5O3F5
Space group R3m (No. 160), 42 atoms in the conventional cell
Cell: a = 5.946 Å, c = 14.787 Å
Li ×3 at 0.3333 0.6667 0.9126
Ni ×3 at 0.3333 0.6667 0.6835
Ni ×3 at 0.6667 0.3333 0.9648
Ni ×9 at 0.8365 0.6731 0.7858
O ×9 at 0.1546 0.3093 0.7137
F ×3 at 0.6667 0.3333 0.7126
F ×3 at 0.0000 0.0000 0.8671
F ×9 at 0.5133 0.0267 0.8702
Volume 150.9 Å³ per formula unit, formation energy -2518 kJ/mol
Same arrangement of atoms: LiMn5O3F5